# Relaxed crystal structure (computed, machine-learned potential, ±1.5 kcal/mol per atom)

### PuGa2
Space group P6/mmm (No. 191), 3 atoms in the conventional cell
Cell: a = 4.474 Å, c = 3.450 Å
Pu ×1 at 0.0000 0.0000 0.0000; neighbours 12 Ga at 3.11 Å, 8 Pu at 3.45–4.47 Å
Ga ×2 at 0.3333 0.6667 0.5000; neighbours 3 Ga at 2.58 Å, 6 Pu at 3.11 Å
Volume 59.8 Å³ per formula unit, formation energy -41 kcal/mol
Same arrangement of atoms: NpGa2, LaHg2, ThCu2

---

# Relaxed crystal structures (±0.05 eV per atom)

Cs2RbYI6
Space group Fm-3m (No. 225), 40 atoms in the conventional cell
Cell: a = 12.679 Å
Cs ×8 at 0.2500 0.2500 0.7500; neighbours 12 I at 4.49 Å
Rb ×4 at 0.0000 0.0000 0.5000; neighbours 6 I at 3.36 Å
Y ×4 at 0.5000 0.0000 0.5000; neighbours 6 I at 2.98 Å
I ×24 at 0.7348 0.0000 0.5000; neighbours 1 Y at 2.98 Å, 1 Rb at 3.36 Å, 4 Cs at 4.49 Å
Volume 509.6 Å³ per formula unit, formation energy -16.88 eV per formula unit
Same arrangement of atoms: Ba2DyPaO6, Cs2CuMoCl6, Sr2CoPrO6, Pb2OsMoO6

KEuGe2O6
Space group C2/c (No. 15), 120 atoms in the conventional cell
Cell: a = 8.655 Å, b = 10.829 Å, c = 19.181 Å, β = 102.75 °
K ×8 at 0.1803 0.1054 0.5752; neighbours 10 O at 2.71–3.54 Å
K ×4 at 0.5000 0.1060 0.7500; neighbours 10 O at 2.76–3.24 Å
Eu ×4 at 0.5000 0.6456 0.7500; neighbours 8 O at 2.34–2.66 Å
Eu ×8 at 0.6751 0.2069 0.5810; neighbours 6 O at 2.25–2.37 Å
Ge ×8 at 0.2324 0.8678 0.7577; neighbours 4 O at 1.71–1.83 Å
Ge ×8 at 0.5238 0.9111 0.5948; neighbours 4 O at 1.71–1.79 Å
Ge ×8 at 0.1158 0.9206 0.8923; neighbours 4 O at 1.70–1.79 Å
O ×8 at 0.1924 0.0128 0.7237; neighbours 1 Ge at 1.71 Å, 1 Eu at 2.34 Å, 2 K at 2.79–3.00 Å
O ×8 at 0.2511 0.7502 0.7001; neighbours 1 Ge at 1.72 Å, 2 Eu at 2.28–2.44 Å, 1 K at 3.00 Å
O ×8 at 0.6050 0.3272 0.8154; neighbours 2 Ge at 1.77 Å, 2 K at 2.76–3.45 Å
O ×8 at 0.4252 0.8440 0.8177; neighbours 2 Ge at 1.79–1.83 Å, 1 Eu at 2.66 Å, 2 K at 3.24–3.54 Å
O ×8 at 0.4980 0.0667 0.6042; neighbours 1 Ge at 1.71 Å, 1 Eu at 2.27 Å, 2 K at 2.71–2.83 Å
O ×8 at 0.3665 0.8313 0.5433; neighbours 1 Ge at 1.73 Å, 2 Eu at 2.37 Å, 1 K at 3.49 Å
O ×8 at 0.6906 0.8853 0.5565; neighbours 2 Ge at 1.78 Å, 2 K at 2.98–3.06 Å
O ×8 at 0.4826 0.3738 0.9402; neighbours 1 Ge at 1.70 Å, 1 Eu at 2.25 Å, 2 K at 2.78–2.86 Å
O ×8 at 0.1092 0.0765 0.8708; neighbours 1 Ge at 1.74 Å, 2 Eu at 2.36–2.42 Å, 1 K at 2.93 Å
Volume 146.1 Å³ per formula unit, formation energy -24.70 eV per formula unit

MoP2O8
Space group P2_1/c (No. 14), 44 atoms in the conventional cell
Cell: a = 4.768 Å, b = 12.807 Å, c = 10.620 Å, β = 110.09 °
Mo ×4 at 0.6006 0.4341 0.7814; neighbours 6 O at 1.65–2.17 Å
P ×4 at 0.1825 0.5937 0.8797; neighbours 4 O at 1.48–1.57 Å
P ×4 at 0.8784 0.7413 0.2002; neighbours 4 O at 1.45–1.60 Å
O ×4 at 0.6909 0.6729 0.2657; neighbours 1 P at 1.57 Å, 1 Mo at 1.89 Å
O ×4 at 0.0687 0.6620 0.1542; neighbours 1 P at 1.55 Å, 1 Mo at 1.93 Å
O ×4 at 0.2878 0.3190 0.3955; neighbours 1 P at 1.45 Å
O ×4 at 0.8827 0.5461 0.8698; neighbours 1 P at 1.52 Å, 1 Mo at 1.97 Å
O ×4 at 0.3807 0.5497 0.3699; neighbours 1 Mo at 1.65 Å
O ×4 at 0.2996 0.9627 0.2792; neighbours 1 P at 1.54 Å, 1 Mo at 1.95 Å
O ×4 at 0.8760 0.2103 0.6687; neighbours 2 P at 1.57–1.60 Å
O ×4 at 0.5986 0.0967 0.4816; neighbours 1 P at 1.48 Å, 1 Mo at 2.17 Å
Volume 152.3 Å³ per formula unit, formation energy -24.05 eV per formula unit

MgNbPS2O12
Space group Cc (No. 9), 204 atoms in the conventional cell
Cell: a = 14.880 Å, b = 8.617 Å, c = 21.940 Å, β = 90.96 °
Mg ×4 at 0.0053 0.0029 0.3583; neighbours 6 O at 1.94–2.11 Å
Mg ×4 at 0.6711 0.0012 0.6913; neighbours 6 O at 1.95–2.06 Å
Mg ×4 at 0.3354 0.0002 0.0242; neighbours 6 O at 1.94–2.09 Å
Nb ×4 at 0.0040 0.0027 0.6431; neighbours 6 O at 1.85–2.10 Å
Nb ×4 at 0.6611 0.0106 0.9760; neighbours 6 O at 1.86–2.07 Å
Nb ×4 at 0.3309 0.9928 0.3091; neighbours 6 O at 1.90–2.04 Å
P ×4 at 0.6421 0.6498 0.2569; neighbours 4 O at 1.47–1.63 Å
P ×4 at 0.6725 0.7192 0.5873; neighbours 4 O at 1.47–1.60 Å
P ×4 at 0.4712 0.1536 0.9228; neighbours 4 O at 1.47–1.62 Å
S ×4 at 0.4980 0.2166 0.2502; neighbours 4 O at 1.42–1.52 Å
S ×4 at 0.3594 0.6423 0.2474; neighbours 4 O at 1.42–1.53 Å
S ×4 at 0.5266 0.1494 0.5807; neighbours 4 O at 1.42–1.52 Å
S ×4 at 0.8097 0.1443 0.5872; neighbours 4 O at 1.43–1.51 Å
S ×4 at 0.3327 0.7214 0.9156; neighbours 4 O at 1.42–1.51 Å
S ×4 at 0.1916 0.1535 0.9150; neighbours 4 O at 1.43–1.51 Å
O ×4 at 0.5240 0.3094 0.3014; neighbours 1 S at 1.43 Å, 1 Mg at 2.11 Å
O ×4 at 0.9144 0.0812 0.2954; neighbours 1 S at 1.42 Å, 1 Mg at 2.03 Å
O ×4 at 0.5976 0.6144 0.3146; neighbours 1 P at 1.47 Å, 1 Mg at 1.94 Å
O ×4 at 0.4681 0.6834 0.6976; neighbours 1 S at 1.50 Å, 1 Nb at 2.04 Å
O ×4 at 0.0876 0.9349 0.7014; neighbours 1 P at 1.63 Å, 1 Nb at 1.86 Å
O ×4 at 0.4036 0.3765 0.6875; neighbours 1 S at 1.49 Å, 1 Nb at 2.10 Å
O ×4 at 0.6921 0.8158 0.6411; neighbours 1 P at 1.47 Å, 1 Mg at 1.97 Å
O ×4 at 0.5791 0.0839 0.6290; neighbours 1 S at 1.42 Å, 1 Mg at 2.04 Å
O ×4 at 0.7675 0.1147 0.6441; neighbours 1 S at 1.43 Å, 1 Mg at 2.03 Å
O ×4 at 0.6425 0.1726 0.0311; neighbours 1 P at 1.60 Å, 1 Nb at 1.87 Å
O ×4 at 0.7609 0.9343 0.0355; neighbours 1 S at 1.50 Å, 1 Nb at 2.07 Å
O ×4 at 0.5744 0.8687 0.0214; neighbours 1 S at 1.50 Å, 1 Nb at 2.05 Å
O ×4 at 0.3582 0.8074 0.9688; neighbours 1 S at 1.43 Å, 1 Mg at 2.09 Å
O ×4 at 0.2402 0.0740 0.9621; neighbours 1 S at 1.43 Å, 1 Mg at 2.05 Å
O ×4 at 0.4275 0.1105 0.9800; neighbours 1 P at 1.47 Å, 1 Mg at 1.94 Å
O ×4 at 0.3013 0.1732 0.3652; neighbours 1 S at 1.50 Å, 1 Nb at 2.04 Å
O ×4 at 0.4215 0.9272 0.3663; neighbours 1 P at 1.59 Å, 1 Nb at 1.91 Å
O ×4 at 0.2387 0.8675 0.3552; neighbours 1 S at 1.51 Å, 1 Nb at 2.03 Å
O ×4 at 0.4003 0.3810 0.3943; neighbours 1 S at 1.42 Å, 1 Mg at 2.05 Å
O ×4 at 0.4851 0.6802 0.4114; neighbours 1 P at 1.47 Å, 1 Mg at 1.95 Å
O ×4 at 0.5993 0.3917 0.4103; neighbours 1 S at 1.43 Å, 1 Mg at 2.03 Å
O ×4 at 0.5812 0.6270 0.5994; neighbours 1 P at 1.60 Å, 1 Nb at 1.85 Å
O ×4 at 0.5228 0.3243 0.5888; neighbours 1 S at 1.52 Å, 1 Nb at 1.97 Å
O ×4 at 0.9012 0.0684 0.5881; neighbours 1 S at 1.51 Å, 1 Nb at 2.01 Å
O ×4 at 0.5641 0.8927 0.7319; neighbours 1 S at 1.42 Å, 1 Mg at 2.06 Å
O ×4 at 0.6548 0.1866 0.7406; neighbours 1 P at 1.47 Å, 1 Mg at 1.95 Å
O ×4 at 0.7697 0.9168 0.7476; neighbours 1 S at 1.43 Å, 1 Mg at 2.04 Å
O ×4 at 0.7494 0.1275 0.9292; neighbours 1 S at 1.51 Å, 1 Nb at 1.96 Å
O ×4 at 0.6956 0.8258 0.9253; neighbours 1 S at 1.50 Å, 1 Nb at 2.01 Å
O ×4 at 0.5673 0.0662 0.9235; neighbours 1 P at 1.62 Å, 1 Nb at 1.86 Å
O ×4 at 0.2403 0.8919 0.0668; neighbours 1 P at 1.47 Å, 1 Mg at 1.95 Å
O ×4 at 0.3190 0.1935 0.0754; neighbours 1 S at 1.43 Å, 1 Mg at 2.03 Å
O ×4 at 0.4366 0.9075 0.0776; neighbours 1 S at 1.43 Å, 1 Mg at 2.05 Å
O ×4 at 0.4131 0.1282 0.2651; neighbours 1 S at 1.52 Å, 1 Nb at 1.96 Å
O ×4 at 0.3540 0.8184 0.2551; neighbours 1 S at 1.53 Å, 1 Nb at 1.95 Å
O ×4 at 0.2350 0.0605 0.2571; neighbours 1 P at 1.58 Å, 1 Nb at 1.90 Å
Volume 234.4 Å³ per formula unit, formation energy -37.43 eV per formula unit

SmCuP2
Space group Imm2 (No. 44), 16 atoms in the conventional cell
Cell: a = 3.720 Å, b = 19.605 Å, c = 3.810 Å
Sm ×4 at 0.5000 0.3822 0.5114; neighbours 8 P at 2.88–3.04 Å, 4 Cu at 3.18–3.23 Å, 5 Sm at 3.72–4.62 Å
Cu ×4 at 0.5000 0.2495 0.0113; neighbours 4 P at 2.40–2.42 Å, 4 Cu at 2.66 Å, 4 Sm at 3.18–3.23 Å
P ×4 at 0.5000 0.1735 0.5111; neighbours 4 Cu at 2.40–2.42 Å, 4 Sm at 2.88 Å
P ×2 at 0.0000 0.5000 0.4039; neighbours 2 P at 2.35 Å, 4 Sm at 2.99 Å
P ×2 at 0.0000 0.0000 0.5286; neighbours 2 P at 2.35 Å, 4 Sm at 2.95–3.04 Å
Volume 69.5 Å³ per formula unit, formation energy -3.99 eV per formula unit

HfCoGe
Space group Pnma (No. 62), 12 atoms in the conventional cell
Cell: a = 6.445 Å, b = 3.886 Å, c = 7.202 Å
Hf ×4 at 0.0116 0.7500 0.1952; neighbours 6 Ge at 2.75–3.35 Å, 6 Co at 2.78–3.08 Å, 6 Hf at 3.32–3.89 Å
Co ×4 at 0.1457 0.7500 0.5679; neighbours 4 Ge at 2.38–2.47 Å, 6 Hf at 2.78–3.08 Å, 2 Co at 2.87 Å
Ge ×4 at 0.7741 0.7500 0.6092; neighbours 4 Co at 2.38–2.47 Å, 6 Hf at 2.75–3.35 Å
Volume 45.1 Å³ per formula unit, formation energy -2.32 eV per formula unit